Crystal structure (computed, ±0.07 eV/atom)

### Ba3Sr3Np2
Space group P-4m2 (No. 115), 8 atoms in the conventional cell
Cell: a = 6.479 Å, c = 9.187 Å
Ba ×1 at 0.5000 0.5000 0.0000; neighbours 4 Np at 4.00 Å, 4 Sr at 4.00 Å, 6 Ba at 4.58 Å
Ba ×1 at 0.0000 0.0000 0.0000; neighbours 4 Np at 4.00 Å, 6 Sr at 4.00–4.59 Å, 4 Ba at 4.58 Å
Ba ×1 at 0.5000 0.5000 0.5000; neighbours 8 Sr at 3.94–4.58 Å, 4 Np at 3.94 Å, 2 Ba at 4.59 Å
Sr ×2 at 0.0000 0.5000 0.2551; neighbours 6 Ba at 3.94–4.00 Å, 2 Sr at 3.94 Å, 6 Np at 4.50–4.69 Å
Sr ×1 at 0.0000 0.0000 0.5000; neighbours 4 Sr at 3.94 Å, 4 Np at 3.94 Å, 6 Ba at 4.58 Å
Np ×2 at 0.0000 0.5000 0.7450; neighbours 6 Ba at 3.94–4.00 Å, 8 Sr at 3.94–4.69 Å
Volume 385.7 Å³ per formula unit, formation energy 0.452 eV/atom